# Crystal structures (computed, ±0.05 eV/atom)

VH11N3Cl5
Space group Pnma (No. 62), 80 atoms in the conventional cell
Cell: a = 13.387 Å, b = 10.567 Å, c = 6.750 Å
V ×4 at 0.8913 0.7500 0.8142
H ×4 at 0.0799 0.7500 0.9458
H ×8 at 0.0136 0.8273 0.1050
H ×8 at 0.9326 0.0138 0.2904
H ×8 at 0.8615 0.9999 0.4916
H ×8 at 0.8304 0.9215 0.2831
H ×8 at 0.8192 0.0795 0.2932
N ×4 at 0.0124 0.7500 0.0153
N ×8 at 0.8606 0.0034 0.3394
Cl ×8 at 0.8950 0.9779 0.8176
Cl ×4 at 0.0010 0.7500 0.5437
Cl ×4 at 0.7484 0.7500 0.6087
Cl ×4 at 0.7870 0.7500 0.0965
Volume 238.7 Å³ per formula unit, formation energy -0.809 eV/atom

Sr3PrMn4O12
Space group Im-3m (No. 229), 40 atoms in the conventional cell
Cell: a = 7.609 Å
Sr ×6 at 0.0000 0.0000 0.5000
Pr ×2 at 0.5000 0.5000 0.5000
Mn ×8 at 0.7500 0.7500 0.2500
O ×24 at 0.5000 0.7453 0.7453
Volume 220.3 Å³ per formula unit, formation energy -2.669 eV/atom

RbNiF3
Space group P6_3/mmc (No. 194), 30 atoms in the conventional cell
Cell: a = 5.807 Å, c = 14.225 Å
Rb ×4 at 0.6667 0.3333 0.9058
Rb ×2 at 0.0000 0.0000 0.2500
Ni ×4 at 0.6667 0.3333 0.1550
Ni ×2 at 0.0000 0.0000 0.0000
F ×12 at 0.1659 0.3317 0.9203
F ×6 at 0.0348 0.5174 0.7500
Volume 69.2 Å³ per formula unit, formation energy -2.630 eV/atom

TlAlSi3O8
Space group P-1 (No. 2), 26 atoms in the conventional cell
Cell: a = 7.244 Å, b = 7.688 Å, c = 7.980 Å, α = 111.42 °, β = 105.21 °, γ = 104.26 °
Al ×2 at 0.2146 0.8173 0.2000
Tl ×2 at 0.1517 0.2980 0.2792
Si ×2 at 0.3342 0.5999 0.8422
Si ×2 at 0.3465 0.8324 0.5999
Si ×2 at 0.2323 0.1945 0.8233
O ×2 at 0.2106 0.6615 0.9766
O ×2 at 0.2338 0.9870 0.6746
O ×2 at 0.2540 0.7202 0.3659
O ×2 at 0.2718 0.3566 0.7384
O ×2 at 0.9804 0.8511 0.1469
O ×2 at 0.2763 0.6543 0.6627
O ×2 at 0.4077 0.0556 0.3006
O ×2 at 0.4168 0.2894 0.0374
Volume 184.5 Å³ per formula unit, formation energy -2.995 eV/atom